Isostructural TPd2Sn, T = Sc, Ti, Mn and Cu, Fm-3m (No. 225) (calculated, machine-learned potential, ±0.05 eV/atom)

compound,a (Å),T–Pd distance (Å),formation energy from the elements (eV/atom)
ScPd2Sn,6.481,2.81,-0.975
TiPd2Sn,6.369,2.76,-0.717
MnPd2Sn,6.347,2.75,-0.607
CuPd2Sn,6.212,2.69,-0.516

Isostructural JPd2Sn, J = Pm, Sm, Gd, Dy, Ho, Er and Tm, Fm-3m (No. 225) (±5 kJ/mol per atom)

| compound | a (Å) | volume per formula unit (Å³) | J–Pd distance (Å) | formation energy (kJ/mol) |
| --- | --- | --- | --- | --- |
| PmPd2Sn | 6.774 | 77.7 | 2.93 | -355 |
| SmPd2Sn | 6.755 | 77.0 | 2.92 | -357 |
| GdPd2Sn | 6.725 | 76.0 | 2.91 | -363 |
| DyPd2Sn | 6.680 | 74.5 | 2.89 | -379 |
| HoPd2Sn | 6.664 | 74.0 | 2.89 | -385 |
| ErPd2Sn | 6.648 | 73.5 | 2.88 | -387 |
| TmPd2Sn | 6.636 | 73.1 | 2.87 | -386 |

Isostructural SrPd2E2, E = P, As and Sb, I4/mmm (No. 139) (±0.05 eV per atom)

compound,a (Å),c (Å),volume per formula unit (Å³),shortest distance from E (Å),formation energy from the elements (eV per formula unit)
SrPd2P2,4.206,9.747,86.2,2.21,-4.38
SrPd2As2,4.352,10.183,96.4,2.49,-4.19
SrPd2Sb2,4.596,10.850,114.6,2.64,-4.14

Sr15Pd5O24 polymorphs (±7 meV/atom)

1) C2, 629.4 Å³ per formula unit, relative energy 1 meV/atom; a = 9.609 Å, b = 9.635 Å, c = 13.596 Å, β = 90.2 °
   Sr: 6 to 8 O at 2.42–2.78 Å
   Pd: 6 O at 2.02–2.34 Å
   O: 1 to 2 Pd at 2.02–2.34 Å, 4 to 5 Sr at 2.42–2.78 Å
2) R32, 629.5 Å³ per formula unit, relative energy 0 meV/atom; a = 9.632 Å, c = 23.505 Å
   Sr: 6 to 8 O at 2.42–2.76 Å
   Pd: 6 O at 2.02–2.31 Å
   O: 1 to 2 Pd at 2.02–2.31 Å, 4 to 5 Sr at 2.42–2.76 Å

Mixtures of solids and their lowest-energy products at 0 K

PdTe2 + WTe2: no products of lower energy found
CoF3 + MnF4: no products of lower energy found

PdTe + SrTe: no products of lower energy found
BBr3 + YBr3: no products of lower energy found
CuBr2 + PbBr2: no products of lower energy found
SmF3 + Sn: no products of lower energy found
ThS2 + Cu: no products of lower energy found
CoF2 + Ru: no products of lower energy found